Crystal structures (computed, ±0.03 eV per atom)

### Li2CoCr2O6
Space group C2/m (No. 12), 22 atoms in the conventional cell
Cell: a = 12.693 Å, b = 2.846 Å, c = 5.768 Å, β = 105.23 °
Li ×4 at 0.3493 0.0000 0.6895; neighbours 6 O at 1.96–2.36 Å
Cr ×4 at 0.3388 0.0000 0.1670; neighbours 6 O at 1.90–1.98 Å
Co ×2 at 0.5000 0.5000 0.5000; neighbours 6 O at 1.90–1.92 Å
O ×4 at 0.3433 0.5000 0.4037; neighbours 1 Co at 1.92 Å, 2 Cr at 1.96 Å, 3 Li at 2.16–2.36 Å
O ×4 at 0.5068 0.0000 0.7210; neighbours 1 Cr at 1.90 Å, 2 Co at 1.90 Å, 1 Li at 1.96 Å
O ×4 at 0.6772 0.5000 0.0717; neighbours 3 Cr at 1.95–1.98 Å, 2 Li at 2.07 Å
Volume 100.5 Å³ per formula unit, formation energy -22.34 eV per formula unit

---

### Li2Co3CrO8
Space group P4_3 (No. 78), 56 atoms in the conventional cell
Cell: a = 7.916 Å, c = 8.076 Å
Li ×4 at 0.0050 0.7544 0.9999; neighbours 4 O at 1.89 Å
Li ×4 at 0.7492 0.4949 0.7419; neighbours 4 O at 1.88–1.90 Å
Cr ×4 at 0.8668 0.3810 0.1242; neighbours 6 O at 1.86–1.94 Å
Co ×4 at 0.8744 0.1252 0.8757; neighbours 6 O at 1.88–1.90 Å
Co ×4 at 0.8768 0.6239 0.3772; neighbours 6 O at 1.89 Å
Co ×4 at 0.6203 0.3706 0.3755; neighbours 6 O at 1.88–1.92 Å
O ×4 at 0.8838 0.3633 0.8866; neighbours 2 Co at 1.89 Å, 1 Li at 1.89 Å, 1 Cr at 1.93 Å
O ×4 at 0.8871 0.1377 0.1107; neighbours 2 Co at 1.89 Å, 1 Li at 1.91 Å, 1 Cr at 1.94 Å
O ×4 at 0.8893 0.8615 0.3929; neighbours 3 Co at 1.88 Å, 1 Li at 1.89 Å
O ×4 at 0.8891 0.6366 0.6106; neighbours 2 Co at 1.89 Å, 1 Li at 1.90 Å, 1 Cr at 1.94 Å
O ×4 at 0.8587 0.3857 0.3641; neighbours 2 Co at 1.89 Å, 1 Li at 1.90 Å, 1 Cr at 1.94 Å
O ×4 at 0.8712 0.6158 0.1421; neighbours 1 Cr at 1.86 Å, 2 Co at 1.90–1.92 Å, 1 Li at 1.91 Å
O ×4 at 0.6394 0.6072 0.3585; neighbours 3 Co at 1.88 Å, 1 Li at 1.88 Å
O ×4 at 0.6320 0.3780 0.1400; neighbours 1 Cr at 1.86 Å, 1 Li at 1.90 Å, 2 Co at 1.91–1.92 Å
Volume 126.5 Å³ per formula unit, formation energy -23.42 eV per formula unit

---

### Li5Co3Cr2O10
Space group P1 (No. 1), 20 atoms in the conventional cell
Cell: a = 4.913 Å, b = 5.026 Å, c = 7.564 Å, α = 70.94 °, β = 71.10 °, γ = 80.59 °
Li ×1 at 0.4938 0.9986 0.4954; neighbours 6 O at 2.00–2.14 Å
Li ×1 at 0.2218 0.4960 0.5845; neighbours 6 O at 2.04–2.25 Å
Li ×1 at 0.7849 0.5018 0.4039; neighbours 6 O at 2.01–2.21 Å
Li ×1 at 0.4063 0.4875 0.2170; neighbours 6 O at 1.98–2.22 Å
Li ×1 at 0.5918 0.5131 0.7945; neighbours 6 O at 2.00–2.21 Å
Cr ×1 at 0.1048 0.9958 0.3030; neighbours 6 O at 1.95–2.01 Å
Cr ×1 at 0.8906 0.0068 0.6906; neighbours 6 O at 1.82–2.02 Å
Co ×1 at 0.9988 0.4987 0.0002; neighbours 6 O at 2.00–2.12 Å
Co ×1 at 0.6988 0.9977 0.1010; neighbours 6 O at 1.91–1.96 Å
Co ×1 at 0.3009 0.9998 0.8998; neighbours 6 O at 1.90–1.94 Å
O ×1 at 0.0437 0.7798 0.1383; neighbours 3 Co at 1.91–2.09 Å, 1 Cr at 2.01 Å, 2 Li at 2.17–2.22 Å
O ×1 at 0.9582 0.2164 0.8574; neighbours 3 Co at 1.91–2.11 Å, 1 Cr at 2.02 Å, 2 Li at 2.21 Å
O ×1 at 0.3570 0.2189 0.0510; neighbours 3 Co at 1.93–2.12 Å, 1 Cr at 1.99 Å, 2 Li at 2.12–2.21 Å
O ×1 at 0.6427 0.7792 0.9467; neighbours 3 Co at 1.92–2.12 Å, 1 Cr at 2.01 Å, 2 Li at 2.12–2.18 Å
O ×1 at 0.1294 0.2375 0.4538; neighbours 2 Cr at 1.91–1.96 Å, 4 Li at 2.03–2.05 Å
O ×1 at 0.8691 0.7718 0.5579; neighbours 2 Cr at 1.82–1.97 Å, 4 Li at 2.06–2.21 Å
O ×1 at 0.2299 0.7772 0.7603; neighbours 2 Co at 1.90–2.02 Å, 1 Cr at 1.98 Å, 3 Li at 2.07–2.25 Å
O ×1 at 0.7619 0.2285 0.2386; neighbours 2 Co at 1.91–2.00 Å, 1 Cr at 1.99 Å, 3 Li at 2.02–2.17 Å
O ×1 at 0.4564 0.7672 0.3349; neighbours 1 Co at 1.91 Å, 1 Cr at 1.95 Å, 4 Li at 1.98–2.04 Å
O ×1 at 0.5591 0.2276 0.6711; neighbours 1 Cr at 1.83 Å, 1 Co at 1.92 Å, 4 Li at 2.00–2.14 Å
Volume 166.7 Å³ per formula unit, formation energy -39.11 eV per formula unit

---

### Li4CoCr3O8
Space group R-3m (No. 166), 48 atoms in the conventional cell
Cell: a = 5.731 Å, c = 14.229 Å
Li ×9 at 0.5000 0.0000 0.0000; neighbours 6 O at 2.10 Å
Li ×3 at 0.6667 0.3333 0.3333; neighbours 6 O at 2.13 Å
Cr ×9 at 0.3333 0.1667 0.1667; neighbours 6 O at 1.98 Å
Co ×3 at 0.3333 0.6667 0.1667; neighbours 6 O at 1.94 Å
O ×18 at 0.4970 0.5030 0.2415; neighbours 1 Co at 1.94 Å, 2 Cr at 1.98 Å, 3 Li at 2.10–2.13 Å
O ×6 at 0.6667 0.3333 0.0905; neighbours 3 Cr at 1.98 Å, 3 Li at 2.10 Å
Volume 134.9 Å³ per formula unit, formation energy -35.91 eV per formula unit